KMg3 polymorphs (computed, ±0.6 kcal/mol)

A) Pmm2, 124.9 Å³ per formula unit, energy above the lowest 0.0 kcal/mol
   K: 2 K at 3.24 Å, 10 Mg at 3.67–4.23 Å
   Mg: 8 Mg at 3.10–3.24 Å, 4 K at 3.95–4.23 Å
   Mg: 6 Mg at 3.10–3.24 Å, 4 K at 3.74 Å
   Mg: 8 Mg at 3.16–3.24 Å, 2 K at 3.67 Å

B) Fm-3m, 118.8 Å³ per formula unit, energy above the lowest 3.0 kcal/mol
   K: 14 Mg at 3.38–3.90 Å
   Mg: 4 Mg at 3.38 Å, 4 K at 3.38 Å
   Mg: 8 Mg at 3.38 Å, 6 K at 3.90 Å


Relaxed crystal structures (±0.05 eV per atom)

### KMg14W
Space group P4/mmm (No. 123), 16 atoms in the conventional cell
Cell: a = 6.478 Å, c = 8.637 Å
K ×1 at 0.0000 0.0000 0.0000; neighbours 12 Mg at 3.24–3.27 Å
Mg ×1 at 0.0000 0.0000 0.5000; neighbours 12 Mg at 3.24–3.30 Å
Mg ×1 at 0.5000 0.5000 0.5000; neighbours 12 Mg at 3.03–3.24 Å
Mg ×2 at 0.5000 0.0000 0.0000; neighbours 8 Mg at 3.14 Å, 2 W at 3.24 Å, 2 K at 3.24 Å
Mg ×2 at 0.5000 0.0000 0.5000; neighbours 12 Mg at 3.17–3.24 Å
Mg ×8 at 0.2705 0.7295 0.2474; neighbours 10 Mg at 2.97–3.51 Å, 1 W at 3.00 Å, 1 K at 3.27 Å
W ×1 at 0.5000 0.5000 0.0000; neighbours 12 Mg at 3.00–3.24 Å
Volume 362.5 Å³ per formula unit, formation energy 3.75 eV per formula unit
Same arrangement of atoms: KMg14Nb, NaMg14Zr

### KMg6Y
Space group Cmmm (No. 65), 16 atoms in the conventional cell
Cell: a = 9.708 Å, b = 9.734 Å, c = 4.700 Å
K ×2 at 0.0000 0.0000 0.5000; neighbours 12 Mg at 3.44–3.51 Å, 2 K at 4.70 Å, 4 Y at 4.85 Å
Y ×2 at 0.0000 0.5000 0.5000; neighbours 12 Mg at 3.26–3.44 Å, 2 Y at 4.70 Å, 4 K at 4.85 Å
Mg ×4 at 0.2500 0.7500 0.5000; neighbours 8 Mg at 3.38 Å, 2 K at 3.44 Å, 2 Y at 3.44 Å
Mg ×4 at 0.2671 0.0000 0.0000; neighbours 6 Mg at 3.20–3.39 Å, 2 Y at 3.26 Å, 2 K at 3.50 Å
Mg ×4 at 0.0000 0.7327 0.0000; neighbours 6 Mg at 3.20–3.38 Å, 2 Y at 3.26 Å, 2 K at 3.51 Å
Volume 222.1 Å³ per formula unit, formation energy 0.87 eV per formula unit

### KMg6Y
Space group P-6m2 (No. 187), 8 atoms in the conventional cell
Cell: a = 6.877 Å, c = 5.299 Å
K ×1 at 0.0000 0.0000 0.5000; neighbours 12 Mg at 3.41–3.44 Å, 6 Y at 4.77 Å
Y ×1 at 0.3333 0.6667 0.0000; neighbours 12 Mg at 3.32–3.44 Å, 6 K at 4.77 Å
Mg ×3 at 0.3597 0.1799 0.0000; neighbours 6 Mg at 3.17–3.26 Å, 2 K at 3.41 Å, 2 Y at 3.44 Å
Mg ×3 at 0.9981 0.4991 0.5000; neighbours 8 Mg at 3.26–3.46 Å, 2 Y at 3.32 Å, 2 K at 3.44 Å
Volume 217.1 Å³ per formula unit, formation energy 0.67 eV per formula unit


KLiMg14O15 polymorphs (±7 meV/atom)

1) Pmm2, 306.6 Å³ per formula unit, energy above the lowest 0 meV/atom; a = 4.291 Å, b = 8.649 Å, c = 8.261 Å
   K: 9 O at 2.21–3.31 Å
   Li: 6 O at 1.97–2.37 Å
   Mg: 4 to 6 O at 1.88–2.27 Å
   O: 4 to 6 Mg at 1.88–2.27 Å, 0 to 2 Li at 1.97–2.37 Å, 0 to 2 K at 2.21–3.31 Å

2) Pmm2, 306.4 Å³ per formula unit, energy above the lowest 18 meV/atom; a = 4.282 Å, b = 8.576 Å, c = 8.343 Å
   K: 9 O at 2.21–3.30 Å
   Li: 6 O at 1.99–2.35 Å
   Mg: 4 to 6 O at 1.87–2.37 Å
   O: 4 to 6 Mg at 1.87–2.37 Å, 0 to 2 Li at 1.99–2.35 Å, 0 to 2 K at 2.21–3.30 Å

3) Pmm2, 313.6 Å³ per formula unit, energy above the lowest 12 meV/atom; a = 4.316 Å, b = 8.450 Å, c = 8.599 Å
   K: 6 O at 2.18–2.46 Å
   Li: 5 O at 1.92–2.18 Å
   Mg: 4 to 6 O at 1.90–2.43 Å
   O: 4 to 6 Mg at 1.90–2.43 Å, 0 to 2 K at 2.18–2.46 Å, 0 to 2 Li at 1.92–2.18 Å

4) Pmm2, 311.5 Å³ per formula unit, energy above the lowest 29 meV/atom; a = 4.333 Å, b = 8.460 Å, c = 8.498 Å
   K: 6 O at 2.17–2.40 Å
   Li: 5 O at 1.88–2.18 Å
   Mg: 4 to 6 O at 1.89–2.41 Å
   O: 4 to 6 Mg at 1.89–2.41 Å, 0 to 2 K at 2.17–2.40 Å, 0 to 2 Li at 1.88–2.18 Å


K3Mg polymorphs (±3 kJ/mol)

1) Pm-3m, 214.4 Å³ per formula unit, relative energy 3.1 kJ/mol
   K: 4 Mg at 4.23 Å, 8 K at 4.23 Å
   Mg: 12 K at 4.23 Å

2) Fm-3m, 209.4 Å³ per formula unit, relative energy 1.9 kJ/mol
   K: 8 K at 4.08 Å
   K: 10 K at 4.08–4.71 Å, 4 Mg at 4.08 Å
   Mg: 8 K at 4.08 Å

3) P6_3/mmc, 212.4 Å³ per formula unit, relative energy 0.0 kJ/mol
   K: 8 K at 4.05–4.47 Å, 4 Mg at 4.11–4.26 Å
   Mg: 12 K at 4.11–4.26 Å


Relaxed crystal structures (±0.05 eV per atom)

### KMg15
Space group P-6m2 (No. 187), 16 atoms in the conventional cell
Cell: a = 6.536 Å, c = 10.555 Å
K ×1 at 0.6667 0.3333 0.5000; neighbours 12 Mg at 3.27–3.37 Å
Mg ×1 at 0.6667 0.3333 0.0000; neighbours 12 Mg at 3.17–3.27 Å
Mg ×3 at 0.1709 0.3419 0.5000; neighbours 10 Mg at 3.18–3.35 Å, 2 K at 3.27 Å
Mg ×3 at 0.1643 0.3285 0.0000; neighbours 12 Mg at 3.14–3.32 Å
Mg ×6 at 0.0073 0.5036 0.7619; neighbours 11 Mg at 3.14–3.34 Å, 1 K at 3.37 Å
Mg ×2 at 0.0000 0.0000 0.7433; neighbours 12 Mg at 3.22–3.29 Å
Volume 390.5 Å³ per formula unit, formation energy 1.56 eV per formula unit

### K3Mg
Space group Pm-3m (No. 221), 4 atoms in the conventional cell
Cell: a = 5.985 Å
K ×3 at 0.0000 0.0000 0.5000; neighbours 4 Mg at 4.23 Å, 8 K at 4.23 Å
Mg ×1 at 0.5000 0.5000 0.5000; neighbours 12 K at 4.23 Å
Volume 214.4 Å³ per formula unit, formation energy 0.60 eV per formula unit

### KMg14Mn
Space group P-6m2 (No. 187), 16 atoms in the conventional cell
Cell: a = 6.493 Å, c = 10.447 Å
K ×1 at 0.6667 0.3333 0.5000; neighbours 12 Mg at 3.25–3.37 Å
Mg ×3 at 0.6605 0.8303 0.0000; neighbours 10 Mg at 3.08–3.31 Å, 2 Mn at 3.25 Å
Mg ×3 at 0.6762 0.8381 0.5000; neighbours 10 Mg at 3.15–3.34 Å, 2 K at 3.25 Å
Mg ×6 at 0.8341 0.1659 0.2329; neighbours 1 Mn at 3.08 Å, 10 Mg at 3.08–3.34 Å, 1 K at 3.37 Å
Mg ×2 at 0.3333 0.6667 0.2577; neighbours 12 Mg at 3.18–3.26 Å
Mn ×1 at 0.6667 0.3333 0.0000; neighbours 12 Mg at 3.08–3.25 Å
Volume 381.4 Å³ per formula unit, formation energy 2.10 eV per formula unit


K2Mg2O3 polymorphs (±1.1 kcal/mol)

A) P2_1/c, 103.9 Å³ per formula unit, energy above the lowest 0.0 kcal/mol
   K: 6 O at 2.59–3.19 Å
   Mg: 4 O at 1.95–2.04 Å
   O: 2 Mg at 1.95 Å, 4 K at 2.59–2.64 Å
   O: 3 Mg at 2.00–2.04 Å, 4 K at 2.70–3.19 Å

B) P4_32_12, 104.2 Å³ per formula unit, energy above the lowest 3.6 kcal/mol
   K: 6 O at 2.58–3.14 Å
   Mg: 4 O at 1.94–2.09 Å
   O: 3 Mg at 2.00–2.09 Å, 4 K at 2.62–3.14 Å
   O: 2 Mg at 1.94 Å, 4 K at 2.58–2.71 Å


KLiMg6O7 polymorphs (±7 meV/atom)

A) P4mm, 162.7 Å³ per formula unit, relative energy 0 meV/atom; a = 4.493 Å, c = 8.058 Å
   K: 5 O at 2.26–2.39 Å
   Li: 5 O at 1.76–2.27 Å
   Mg: 4 to 6 O at 1.88–2.25 Å
   O: 0 to 2 Li at 1.76–2.27 Å, 4 to 6 Mg at 1.88–2.25 Å, 0 to 2 K at 2.26–2.39 Å

B) P4mm, 181.6 Å³ per formula unit, relative energy 56 meV/atom; a = 4.104 Å, c = 10.782 Å
   K: 5 O at 2.53–2.80 Å
   Li: 5 O at 1.88–2.05 Å
   Mg: 4 to 5 O at 1.95–2.12 Å
   O: 0 to 2 Li at 1.88–2.05 Å, 3 to 5 Mg at 1.95–2.12 Å, 0 to 2 K at 2.53–2.80 Å

C) P4mm, 168.1 Å³ per formula unit, relative energy 105 meV/atom; a = 4.411 Å, c = 8.640 Å
   K: 6 O at 2.22–2.42 Å
   Li: 5 O at 2.00–2.23 Å
   Mg: 4 to 6 O at 1.90–2.55 Å
   O: 2 to 6 Mg at 1.90–2.55 Å, 0 to 2 K at 2.22–2.42 Å, 0 to 2 Li at 2.00–2.23 Å


Isostructural KMg14R, R = V, Mn, Fe, Co and Ni, P-6m2 (No. 187) (±0.05 eV/atom)

| compound | a (Å) | c (Å) | volume per formula unit (Å³) | R–Mg distance (Å) | energy of formation (eV/atom) |
| --- | --- | --- | --- | --- | --- |
| KMg14V | 6.488 | 10.383 | 378.5 | 3.04 | 0.182 |
| KMg14Mn | 6.493 | 10.447 | 381.4 | 3.08 | 0.131 |
| KMg14Fe | 6.452 | 10.371 | 373.9 | 2.99 | 0.180 |
| KMg14Co | 6.431 | 10.332 | 370.1 | 2.94 | 0.168 |
| KMg14Ni | 6.412 | 10.336 | 368.0 | 2.92 | 0.134 |


Isostructural KMgQ, Q = P, As, Sb and Bi, P4/nmm (No. 129) (±1.2 kcal/mol per atom)

- KMgP: a 4.418 Å, c 7.501 Å, formation energy from the elements -55 kcal/mol
- KMgAs: a 4.522 Å, c 7.693 Å, formation energy from the elements -57 kcal/mol
- KMgSb: a 4.777 Å, c 8.165 Å, formation energy from the elements -50 kcal/mol
- KMgBi: a 4.845 Å, c 8.303 Å, formation energy from the elements -42 kcal/mol


KMn4O8 polymorphs (±2 kcal/mol)

A) C2/m, 181.0 Å³ per formula unit, relative energy 16.2 kcal/mol
   K: 6 O at 2.76–2.78 Å
   Mn: 6 O at 1.91–1.93 Å
   O: 3 Mn at 1.91–1.93 Å, 0 to 1 K at 2.76–2.78 Å

B) R-3m, 180.9 Å³ per formula unit, relative energy 16.2 kcal/mol
   K: 6 O at 2.77 Å
   Mn: 6 O at 1.91–1.93 Å
   O: 3 Mn at 1.91–1.93 Å, 0 to 1 K at 2.77 Å

C) P1, 154.5 Å³ per formula unit, relative energy 80.8 kcal/mol
   K: 10 O at 2.61–3.51 Å
   Mn: 5 to 6 O at 1.74–2.21 Å, 0 to 3 Mn at 2.66–2.78 Å
   O: 2 to 4 Mn at 1.74–2.21 Å, 0 to 3 K at 2.61–3.51 Å

D) I4/m, 136.2 Å³ per formula unit, relative energy 0.0 kcal/mol
   K: 12 O at 2.84–3.27 Å
   Mn: 6 O at 1.88–1.94 Å
   O: 3 Mn at 1.88–1.94 Å, 1 to 2 K at 2.84–3.27 Å